## Polymorphs of Li3FeV3O8 (computed, from a machine-learned potential, ±2 kcal/mol)

a) R-3m, 140.8 Å³ per formula unit, relative energy 0.0 kcal/mol; a = 5.802 Å, c = 14.488 Å
   Li: 6 O at 2.11–2.16 Å
   V: 6 O at 1.97–2.02 Å
   Fe: 6 O at 1.99 Å
   O: 2 to 3 V at 1.97–2.02 Å, 2 to 3 Li at 2.11–2.16 Å, 0 to 1 Fe at 1.99 Å
b) P-1, 141.4 Å³ per formula unit, relative energy 0.0 kcal/mol; a = 5.795 Å, b = 5.802 Å, c = 5.870 Å, α = 119.5 °, β = 90.7 °, γ = 119.3 °
   Li: 6 O at 2.10–2.21 Å
   V: 6 O at 1.90–2.05 Å
   Fe: 6 O at 1.99–2.01 Å
   O: 2 to 3 V at 1.90–2.05 Å, 2 to 3 Li at 2.10–2.21 Å, 0 to 1 Fe at 1.99–2.01 Å


## Crystal structure (±0.03 eV/atom)

FeV3O8
Space group Cm (No. 8), 24 atoms in the conventional cell
Cell: a = 11.960 Å, b = 3.729 Å, c = 6.435 Å, β = 106.46 °
V ×2 at 0.7962 0.5000 0.7159; neighbours 6 O at 1.66–2.19 Å
V ×2 at 0.9068 0.5000 0.2994; neighbours 6 O at 1.67–2.08 Å
V ×2 at 0.5995 0.0000 0.7257; neighbours 6 O at 1.63–2.34 Å
Fe ×2 at 0.7107 0.0000 0.3094; neighbours 6 O at 1.92–2.13 Å
O ×2 at 0.6298 0.5000 0.6904; neighbours 3 V at 1.93–1.95 Å
O ×2 at 0.7460 0.5000 0.3619; neighbours 2 Fe at 1.92 Å, 2 V at 2.07–2.19 Å
O ×2 at 0.8565 0.5000 0.9814; neighbours 2 V at 1.66–1.96 Å
O ×2 at 0.9469 0.5000 0.6355; neighbours 3 V at 1.75–2.08 Å
O ×2 at 0.5519 0.0000 0.3474; neighbours 2 V at 1.67–2.34 Å, 1 Fe at 1.98 Å
O ×2 at 0.6307 0.0000 0.9891; neighbours 1 V at 1.63 Å, 1 Fe at 2.01 Å
O ×2 at 0.7549 0.0000 0.6549; neighbours 3 V at 1.94–2.03 Å, 1 Fe at 2.13 Å
O ×2 at 0.8705 0.0000 0.2890; neighbours 2 V at 1.91 Å, 1 Fe at 1.95 Å
Volume 137.6 Å³ per formula unit, formation energy -2.270 eV/atom


## Polymorphs of Li4Fe3VO8 (±2 kcal/mol)

a) P1, 175.8 Å³ per formula unit, relative energy 21.6 kcal/mol
   Li: 4 O at 1.91–2.04 Å
   V: 4 O at 1.75–1.85 Å
   Fe: 4 O at 1.86–2.05 Å
   O: 0 to 1 V at 1.75–1.85 Å, 1 to 2 Fe at 1.86–2.05 Å, 2 Li at 1.91–2.04 Å
b) R-3m, 142.4 Å³ per formula unit, relative energy 0.0 kcal/mol
   Li: 6 O at 2.12–2.14 Å
   V: 6 O at 2.00 Å
   Fe: 6 O at 2.01 Å
   O: 0 to 1 V at 2.00 Å, 2 to 3 Fe at 2.01 Å, 3 Li at 2.12–2.14 Å


## Polymorphs of Li2Fe3VO8 (±9 kJ/mol)

A) P4_332, 142.7 Å³ per formula unit, energy above the lowest 6.0 kJ/mol; a = 8.296 Å
   Li: 4 O at 1.97 Å
   V: 6 O at 1.88 Å
   Fe: 6 O at 1.97–2.05 Å
   O: 0 to 1 V at 1.88 Å, 1 Li at 1.97 Å, 2 to 3 Fe at 1.97–2.05 Å
B) P6_3mc, 139.4 Å³ per formula unit, energy above the lowest 2.3 kJ/mol; a = 5.859 Å, c = 9.379 Å
   Li: 4 O at 1.80–2.01 Å
   V: 6 O at 1.77–2.09 Å
   Fe: 6 O at 1.91–2.19 Å
   O: 0 to 1 V at 1.77–2.09 Å, 1 Li at 1.80–2.01 Å, 2 to 3 Fe at 1.91–2.19 Å
C) P1, 144.6 Å³ per formula unit, energy above the lowest 0.0 kJ/mol; a = 5.863 Å, b = 5.886 Å, c = 5.891 Å, α = 60.4 °, β = 60.2 °, γ = 60.2 °
   Li: 4 O at 1.91–2.06 Å
   V: 6 O at 1.73–2.15 Å
   Fe: 6 O at 1.91–2.21 Å
   O: 1 Li at 1.91–2.06 Å, 2 to 3 Fe at 1.91–2.21 Å, 0 to 1 V at 1.73–2.15 Å